## Relaxed crystal structures (calculated, from a machine-learned potential, ±0.03 eV/atom)

### Ba3BeZr6Cl18
Space group R-3c (No. 167), 168 atoms in the conventional cell
Cell: a = 9.662 Å, c = 51.924 Å
Ba ×12 at 0.0000 0.0000 0.8887; neighbours 12 Cl at 3.08–3.87 Å
Ba ×6 at 0.0000 0.0000 0.7500; neighbours 6 Cl at 3.10 Å
Zr ×36 at 0.5386 0.6830 0.6921; neighbours 5 Cl at 2.54–2.68 Å
Be ×6 at 0.6667 0.3333 0.8333
Cl ×36 at 0.6837 0.5501 0.8912; neighbours 2 Zr at 2.59 Å, 2 Ba at 3.43–3.87 Å
Cl ×36 at 0.6410 0.8882 0.8860; neighbours 1 Zr at 2.68 Å, 2 Ba at 3.08–3.10 Å
Cl ×36 at 0.4315 0.9020 0.8321; neighbours 2 Zr at 2.54 Å, 1 Ba at 3.44 Å
Volume 699.6 Å³ per formula unit, formation energy -2.211 eV/atom

### BaBePO4F
Space group Cc (No. 9), 32 atoms in the conventional cell
Cell: a = 6.843 Å, b = 6.847 Å, c = 9.001 Å, β = 111.97 °
Ba ×4 at 0.8782 0.1252 0.0005; neighbours 12 O at 2.74–3.56 Å, 3 F at 2.83–3.00 Å
Be ×4 at 0.7839 0.3825 0.3362; neighbours 1 F at 1.56 Å, 3 O at 1.61 Å
P ×4 at 0.9472 0.6353 0.1655; neighbours 4 O at 1.51–1.54 Å
O ×4 at 0.1626 0.6750 0.2994; neighbours 1 P at 1.54 Å, 1 Be at 1.62 Å, 3 Ba at 2.77–3.54 Å
O ×4 at 0.9804 0.6259 0.0054; neighbours 1 P at 1.54 Å, 1 Be at 1.61 Å, 3 Ba at 2.74–3.50 Å
O ×4 at 0.2900 0.7069 0.6598; neighbours 1 P at 1.51 Å, 3 Ba at 2.87–2.95 Å
O ×4 at 0.8686 0.4339 0.1962; neighbours 1 P at 1.54 Å, 1 Be at 1.61 Å, 3 Ba at 2.77–3.56 Å
F ×4 at 0.6303 0.5441 0.3474; neighbours 1 Be at 1.56 Å, 3 Ba at 2.83–3.00 Å
Volume 97.8 Å³ per formula unit, formation energy -3.304 eV/atom

### Ba2BeSO4F4
Space group P2_1 (No. 4), 24 atoms in the conventional cell
Cell: a = 5.657 Å, b = 8.673 Å, c = 7.158 Å, β = 92.28 °
Ba ×2 at 0.0177 0.0207 0.0706; neighbours 7 F at 2.66–3.41 Å, 6 O at 2.70–3.62 Å
Ba ×2 at 0.4926 0.7462 0.4264; neighbours 3 F at 2.65–2.84 Å, 7 O at 2.70–3.00 Å
Be ×2 at 0.5118 0.3562 0.1011; neighbours 4 F at 1.54–1.56 Å
S ×2 at 0.9933 0.5085 0.4329; neighbours 3 O at 1.49–1.67 Å
O ×2 at 0.2080 0.0033 0.4372; neighbours 1 S at 1.50 Å, 3 Ba at 2.75–2.85 Å
O ×2 at 0.2174 0.5048 0.5503; neighbours 1 S at 1.49 Å, 3 Ba at 2.78–3.07 Å
O ×2 at 0.0311 0.1957 0.6169; neighbours 1 O at 1.47 Å, 1 S at 1.67 Å, 4 Ba at 2.76–3.62 Å
O ×2 at 0.9068 0.2204 0.7916; neighbours 1 O at 1.47 Å, 3 Ba at 2.70–2.81 Å
F ×2 at 0.7480 0.2678 0.1200; neighbours 1 Be at 1.54 Å, 2 Ba at 2.66–2.93 Å
F ×2 at 0.4330 0.0193 0.8177; neighbours 1 Be at 1.56 Å, 2 Ba at 2.68–3.02 Å
F ×2 at 0.5707 0.8846 0.1053; neighbours 1 Be at 1.55 Å, 3 Ba at 2.65–3.34 Å
F ×2 at 0.6863 0.7729 0.7977; neighbours 1 Be at 1.54 Å, 3 Ba at 2.84–3.41 Å
Volume 175.5 Å³ per formula unit, formation energy -2.871 eV/atom

### Ba3BeIr2O9
Space group P3m1 (No. 156), 15 atoms in the conventional cell
Cell: a = 5.601 Å, c = 7.220 Å
Ba ×1 at 0.0000 0.0000 0.5274; neighbours 12 O at 2.63–3.04 Å
Ba ×1 at 0.6667 0.3333 0.8457; neighbours 12 O at 2.82–3.07 Å
Ba ×1 at 0.3333 0.6667 0.1437; neighbours 12 O at 2.81–2.95 Å
Be ×1 at 0.0000 0.0000 0.1392; neighbours 3 O at 1.59 Å
Ir ×1 at 0.6667 0.3333 0.3279; neighbours 6 O at 1.97–2.03 Å
Ir ×1 at 0.3333 0.6667 0.6521; neighbours 6 O at 1.87–2.02 Å
O ×3 at 0.6462 0.8231 0.8030; neighbours 1 Ir at 1.87 Å, 4 Ba at 2.63–2.89 Å
O ×3 at 0.3244 0.1622 0.1669; neighbours 1 Be at 1.59 Å, 1 Ir at 2.03 Å, 4 Ba at 2.81–3.04 Å
O ×3 at 0.9996 0.4998 0.4848; neighbours 2 Ir at 1.97–2.02 Å, 4 Ba at 2.82–3.07 Å
Volume 196.1 Å³ per formula unit, formation energy -2.033 eV/atom

### BaBeLa2O5
Space group P2_1/c (No. 14), 36 atoms in the conventional cell
Cell: a = 7.488 Å, b = 6.755 Å, c = 9.842 Å, β = 90.60 °
Ba ×4 at 0.5198 0.5820 0.3276; neighbours 9 O at 2.70–2.91 Å
La ×4 at 0.7531 0.4063 0.9761; neighbours 8 O at 2.42–3.01 Å
La ×4 at 0.0242 0.4171 0.6750; neighbours 9 O at 2.46–2.97 Å
Be ×4 at 0.7581 0.8086 0.0974; neighbours 4 O at 1.63–1.73 Å
O ×4 at 0.2257 0.3690 0.2326; neighbours 1 Be at 1.73 Å, 3 La at 2.51–2.56 Å, 2 Ba at 2.78 Å
O ×4 at 0.7734 0.0189 0.0112; neighbours 1 Be at 1.66 Å, 3 La at 2.49–2.64 Å, 2 Ba at 2.70–2.76 Å
O ×4 at 0.5689 0.8061 0.5633; neighbours 1 Be at 1.65 Å, 2 La at 2.53 Å, 3 Ba at 2.74–2.91 Å
O ×4 at 0.7807 0.1674 0.7190; neighbours 4 La at 2.45–3.01 Å, 2 Ba at 2.80–2.85 Å
O ×4 at 0.9390 0.8159 0.5645; neighbours 1 Be at 1.63 Å, 5 La at 2.42–2.97 Å
Volume 124.5 Å³ per formula unit, formation energy -3.465 eV/atom

### BaBeO3
Space group C2 (No. 5), 10 atoms in the conventional cell
Cell: a = 6.153 Å, b = 6.286 Å, c = 3.389 Å, β = 96.95 °
Ba ×2 at 0.5000 0.4793 0.5000; neighbours 12 O at 2.68–3.29 Å
Be ×2 at 0.5000 0.9214 0.0000; neighbours 4 O at 1.56–1.77 Å
O ×2 at 0.5000 0.0030 0.5000; neighbours 2 Be at 1.77 Å, 4 Ba at 2.99–3.29 Å
O ×4 at 0.7128 0.7981 0.9298; neighbours 1 Be at 1.56 Å, 4 Ba at 2.68–3.17 Å
Volume 65.1 Å³ per formula unit, formation energy -1.970 eV/atom

### BaBe2P2O8
Space group P-3m1 (No. 164), 13 atoms in the conventional cell
Cell: a = 5.037 Å, c = 7.383 Å
Ba ×1 at 0.0000 0.0000 0.0000; neighbours 12 O at 2.96 Å
Be ×2 at 0.6667 0.3333 0.2976; neighbours 4 O at 1.56–1.62 Å
P ×2 at 0.3333 0.6667 0.2894; neighbours 4 O at 1.49–1.54 Å
O ×2 at 0.6667 0.3333 0.5088; neighbours 1 P at 1.49 Å, 1 Be at 1.56 Å
O ×6 at 0.4961 0.9922 0.2095; neighbours 1 P at 1.54 Å, 1 Be at 1.62 Å, 2 Ba at 2.96 Å
Volume 162.2 Å³ per formula unit, formation energy -3.072 eV/atom

### BaBe2Si2O7
Space group Pnma (No. 62), 48 atoms in the conventional cell
Cell: a = 9.764 Å, b = 11.607 Å, c = 4.647 Å
Ba ×4 at 0.3474 0.2500 0.7519; neighbours 15 O at 2.80–3.62 Å
Be ×8 at 0.6627 0.5008 0.6995; neighbours 4 O at 1.60–1.66 Å
Si ×8 at 0.5880 0.1217 0.1973; neighbours 4 O at 1.60–1.65 Å
O ×4 at 0.3536 0.7500 0.7077; neighbours 2 Si at 1.65 Å, 3 Ba at 2.89–3.62 Å
O ×8 at 0.6071 0.1131 0.8539; neighbours 1 Be at 1.60 Å, 1 Si at 1.61 Å, 2 Ba at 2.88–3.03 Å
O ×8 at 0.9291 0.3846 0.2184; neighbours 1 Si at 1.60 Å, 1 Be at 1.61 Å, 2 Ba at 2.80–3.02 Å
O ×8 at 0.6870 0.4719 0.3540; neighbours 1 Si at 1.63 Å, 2 Be at 1.66 Å, 2 Ba at 3.28–3.53 Å
Volume 131.7 Å³ per formula unit, formation energy -3.317 eV/atom